## Mixtures of solids and their lowest-energy products at 0 K (computed)

HF + YF3: no products of lower energy found
OsO2 + ThO2: no products of lower energy found
EuO + K: no products of lower energy found
ZrO2 + Au2O3: no products of lower energy found


HfS2 + TcS2: no products of lower energy found
GeI2 + EuI2: no products of lower energy found


2 FeS + Ru = 2 Fe + RuS2
Formation energies (eV): FeS -0.93; Ru 0.00; Fe 0.00; RuS2 -2.10.
ΔE = 2×(0.00) + 1×(-2.10) − 2×(-0.93) − 1×(0.00) = -0.24 ± 0.17 eV

4 SbF3 + 3 Th = 4 Sb + 3 ThF4
Formation energies (eV): SbF3 -9.673; Th 0.000; Sb 0.000; ThF4 -21.915.
ΔE = 4×(0.000) + 3×(-21.915) − 4×(-9.673) − 3×(0.000) ≈ -27.05 ± 0.4 eV


HgTe + PdTe2: no products of lower energy found
Tb2Se3 + MoSe2: no products of lower energy found
Dy2S3 + IrS2: no products of lower energy found
SnF2 + BaF2 ⟶ BaSnF4   -21 ± 4 kJ/mol
YCl3 + GdCl3: no products of lower energy found
TlBr + Rb ⟶ Tl + RbBr   -223 ± 6 kJ/mol
20 CeSe2 + Ir ⟶ 2 Ce10Se19 + IrSe2   -50 ± 150 kJ/mol
12 UO3 + 4 PbO ⟶ Pb3U11O36 + PbUO4   -307 ± 60 kJ/mol
LuBr3 + CsBr: no products of lower energy found
MgO + ThO2: no products of lower energy found